Reactions of In2O3 with oxides of group 13 (calculated, ±1.9 kcal/mol)

element,reaction,reaction energy per formula unit formed (kcal/mol)
B,B2O3 + In2O3 → 2 InBO3,−10
Al,Al2O3 + In2O3 → 2 AlInO3,4
Ga,Ga2O3 + In2O3 → 2 InGaO3,0

Reactions of CaO with oxides of the pnictogens (±4 kcal/mol)

| element | reaction | reaction energy per formula unit formed (kcal/mol) |
| --- | --- | --- |
| P | P2O5 + 2 CaO = Ca2P2O7 | -128 |
| As | As2O5 + 2 CaO = Ca2As2O7 | -88 |
| Sb | Sb2O5 + 2 CaO = Ca2Sb2O7 | -77 |